## Relaxed crystal structures (computed, from a machine-learned potential, ±5 kJ/mol per atom)

NiZn
Space group R-3m (No. 166), 6 atoms in the conventional cell
Cell: a = 2.630 Å, c = 12.043 Å
Zn ×3; neighbours 6 Ni at 2.52 Å, 6 Zn at 2.63 Å
Ni ×3; neighbours 6 Zn at 2.52 Å, 6 Ni at 2.63 Å
Volume 24.0 Å³ per formula unit, formation energy -30 kJ/mol

Ni4Zn
Space group R-3m (No. 166), 15 atoms in the conventional cell
Cell: a = 2.521 Å, c = 30.339 Å
Zn ×3; neighbours 6 Zn at 2.52 Å, 6 Ni at 2.53 Å
Ni ×6; neighbours 9 Ni at 2.47–2.52 Å, 3 Zn at 2.53 Å
Ni ×6; neighbours 12 Ni at 2.47–2.52 Å
Volume 55.6 Å³ per formula unit, formation energy -19 kJ/mol

ZrNi2Zn20
Space group Fd-3m (No. 227), 184 atoms in the conventional cell
Cell: a = 13.829 Å
Zr ×8; neighbours 16 Zn at 2.99–3.02 Å
Zn ×96; neighbours 10 Zn at 2.54–2.93 Å, 1 Ni at 2.71 Å, 1 Zr at 3.02 Å
Zn ×48; neighbours 2 Ni at 2.45 Å, 10 Zn at 2.61–2.74 Å
Zn ×16; neighbours 12 Zn at 2.93 Å, 2 Zr at 2.99 Å
Ni ×16; neighbours 12 Zn at 2.45–2.71 Å
Volume 330.6 Å³ per formula unit, formation energy -424 kJ/mol

Zr8Ni21
Space group P-1 (No. 2), 29 atoms in the conventional cell
Cell: a = 6.429 Å, b = 8.016 Å, c = 8.541 Å, α = 75.21 °, β = 68.02 °, γ = 75.25 °
Zr ×2; neighbours 13 Ni at 2.62–3.08 Å, 5 Zr at 3.35–4.30 Å
Zr ×2; neighbours 12 Ni at 2.59–3.41 Å, 6 Zr at 3.11–4.36 Å
Zr ×2; neighbours 12 Ni at 2.62–2.89 Å, 5 Zr at 3.31–3.78 Å
Zr ×2; neighbours 12 Ni at 2.60–2.87 Å, 5 Zr at 3.35–4.36 Å
Ni ×1; neighbours 8 Ni at 2.41–2.57 Å, 4 Zr at 2.77–2.79 Å
Ni ×2; neighbours 7 Ni at 2.42–2.58 Å, 5 Zr at 2.66–2.85 Å
Ni ×2; neighbours 7 Ni at 2.48–2.99 Å, 5 Zr at 2.59–2.66 Å
Ni ×2; neighbours 7 Ni at 2.38–2.99 Å, 5 Zr at 2.65–3.41 Å
Ni ×2; neighbours 7 Ni at 2.47–2.73 Å, 5 Zr at 2.63–2.89 Å
Ni ×2; neighbours 7 Ni at 2.41–2.53 Å, 5 Zr at 2.72–2.95 Å
Ni ×2; neighbours 8 Ni at 2.38–2.84 Å, 4 Zr at 2.62–2.84 Å
Ni ×2; neighbours 7 Ni at 2.41–2.83 Å, 5 Zr at 2.63–2.75 Å
Ni ×2; neighbours 8 Ni at 2.41–2.93 Å, 5 Zr at 2.64–3.30 Å
Ni ×2; neighbours 8 Ni at 2.45–2.82 Å, 4 Zr at 2.62–2.72 Å
Ni ×2; neighbours 8 Ni at 2.47–2.82 Å, 4 Zr at 2.64–2.71 Å
Volume 388.4 Å³ per formula unit, formation energy -1259 kJ/mol

## Relaxed crystal structures (±0.05 eV/atom)

Zr4Ni
Space group P-1 (No. 2), 10 atoms in the conventional cell
Cell: a = 5.644 Å, b = 5.811 Å, c = 6.513 Å, α = 78.21 °, β = 76.60 °, γ = 87.62 °
Zr ×2 at 0.2287 0.8792 0.8369; neighbours 2 Ni at 2.68–3.67 Å, 11 Zr at 2.94–3.48 Å
Zr ×2 at 0.8007 0.1466 0.6760; neighbours 3 Ni at 2.59–3.64 Å, 13 Zr at 3.09–4.08 Å
Zr ×2 at 0.3036 0.3414 0.9671; neighbours 2 Ni at 2.73–2.80 Å, 13 Zr at 3.05–4.08 Å
Zr ×2 at 0.3640 0.3037 0.4558; neighbours 3 Ni at 2.64–3.36 Å, 11 Zr at 2.94–3.78 Å
Ni ×2 at 0.0407 0.5543 0.6794; neighbours 10 Zr at 2.59–3.67 Å, 1 Ni at 2.68 Å
Volume 101.7 Å³ per formula unit, formation energy -0.129 eV/atom

Zr9Ni11
Space group C2 (No. 5), 40 atoms in the conventional cell
Cell: a = 13.646 Å, b = 6.564 Å, c = 9.700 Å, β = 133.47 °
Zr ×2 at 0.0000 0.9239 0.0000; neighbours 9 Ni at 2.67–3.10 Å, 8 Zr at 3.12–3.63 Å
Zr ×4 at 0.4208 0.0206 0.6796; neighbours 9 Ni at 2.65–2.97 Å, 8 Zr at 3.17–3.63 Å
Zr ×4 at 0.2207 0.5236 0.1425; neighbours 9 Ni at 2.62–3.50 Å, 8 Zr at 3.14–3.71 Å
Zr ×4 at 0.5862 0.5082 0.4136; neighbours 8 Ni at 2.59–2.85 Å, 10 Zr at 3.14–4.37 Å
Zr ×4 at 0.7004 0.0132 0.7913; neighbours 9 Ni at 2.57–3.71 Å, 9 Zr at 3.12–4.37 Å
Ni ×2 at 0.5000 0.8312 0.0000; neighbours 4 Ni at 2.57 Å, 7 Zr at 2.62–3.71 Å
Ni ×2 at 0.5000 0.8027 0.5000; neighbours 8 Zr at 2.60–3.42 Å, 5 Ni at 2.77–2.94 Å
Ni ×2 at 0.5000 0.2244 0.5000; neighbours 8 Zr at 2.60–3.50 Å, 5 Ni at 2.77–3.06 Å
Ni ×4 at 0.2115 0.2102 0.3337; neighbours 4 Ni at 2.57–3.06 Å, 7 Zr at 2.57–3.08 Å
Ni ×4 at 0.3884 0.7134 0.1174; neighbours 4 Ni at 2.57–2.94 Å, 7 Zr at 2.59–3.10 Å
Ni ×4 at 0.7651 0.8085 0.6363; neighbours 3 Ni at 2.57–2.87 Å, 7 Zr at 2.58–2.78 Å
Ni ×4 at 0.6236 0.3116 0.8772; neighbours 7 Zr at 2.59–2.77 Å, 3 Ni at 2.64–2.84 Å
Volume 315.2 Å³ per formula unit, formation energy -0.438 eV/atom

Zr7Ni10
Space group Cmce (No. 64), 68 atoms in the conventional cell
Cell: a = 12.352 Å, b = 9.106 Å, c = 9.147 Å
Zr ×8 at 0.1920 0.0000 0.0000; neighbours 10 Ni at 2.73–2.78 Å, 7 Zr at 3.28–3.80 Å
Zr ×8 at 0.5000 0.8132 0.6869; neighbours 11 Ni at 2.66–3.33 Å, 6 Zr at 3.19–3.38 Å
Zr ×8 at 0.2500 0.7537 0.7500; neighbours 10 Ni at 2.59–3.61 Å, 6 Zr at 3.19–3.33 Å
Zr ×4 at 0.5000 0.0000 0.0000; neighbours 12 Ni at 2.61–3.73 Å, 6 Zr at 3.33–3.80 Å
Ni ×8 at 0.5000 0.3926 0.1060; neighbours 5 Ni at 2.62–2.75 Å, 9 Zr at 2.66–3.73 Å
Ni ×16 at 0.6443 0.9901 0.2077; neighbours 7 Zr at 2.60–3.29 Å, 4 Ni at 2.62–2.72 Å
Ni ×16 at 0.3548 0.7077 0.4924; neighbours 7 Zr at 2.59–3.33 Å, 4 Ni at 2.62–2.71 Å
Volume 257.2 Å³ per formula unit, formation energy -0.462 eV/atom

Zr2Ni
Space group I4/mcm (No. 140), 12 atoms in the conventional cell
Cell: a = 6.473 Å, c = 5.210 Å
Zr ×8 at 0.6629 0.1629 0.5000; neighbours 4 Ni at 2.75 Å, 11 Zr at 2.98–3.43 Å
Ni ×4 at 0.0000 0.0000 0.2500; neighbours 2 Ni at 2.61 Å, 8 Zr at 2.75 Å
Volume 54.6 Å³ per formula unit, formation energy -0.310 eV/atom

NpO2
Space group Fm-3m (No. 225), 12 atoms in the conventional cell
Cell: a = 5.401 Å
Np ×4 at 0.0000 0.5000 0.5000; neighbours 8 O at 2.34 Å
O ×8 at 0.7500 0.7500 0.7500; neighbours 4 Np at 2.34 Å
Volume 39.4 Å³ per formula unit, formation energy -3.677 eV/atom

NpO
Space group Fm-3m (No. 225), 8 atoms in the conventional cell
Cell: a = 4.901 Å
Np ×4 at 0.0000 0.5000 0.5000; neighbours 6 O at 2.45 Å
O ×4 at 0.0000 0.5000 0.0000; neighbours 6 Np at 2.45 Å
Volume 29.4 Å³ per formula unit, formation energy -2.621 eV/atom

Rb2Np2O5
Space group P4/mmm (No. 123), 9 atoms in the conventional cell
Cell: a = 4.318 Å, c = 9.003 Å
Rb ×1 at 0.0000 0.0000 0.0000; neighbours 8 O at 2.97 Å
Rb ×1 at 0.0000 0.0000 0.5000; neighbours 12 O at 3.05–3.28 Å
Np ×2 at 0.5000 0.5000 0.2615; neighbours 5 O at 2.15–2.18 Å
O ×4 at 0.5000 0.0000 0.2258; neighbours 2 Np at 2.18 Å, 4 Rb at 2.97–3.28 Å
O ×1 at 0.5000 0.5000 0.5000; neighbours 2 Np at 2.15 Å, 4 Rb at 3.05 Å
Volume 167.9 Å³ per formula unit, formation energy -2.837 eV/atom

RbNpO3
Space group Pm-3m (No. 221), 5 atoms in the conventional cell
Cell: a = 4.287 Å
Rb ×1 at 0.5000 0.5000 0.5000; neighbours 12 O at 3.03 Å
Np ×1 at 0.0000 0.0000 0.0000; neighbours 6 O at 2.14 Å
O ×3 at 0.0000 0.0000 0.5000; neighbours 2 Np at 2.14 Å, 4 Rb at 3.03 Å
Volume 78.8 Å³ per formula unit, formation energy -2.947 eV/atom